# Relaxed crystal structure (calculated, machine-learned potential, ±5 kJ/mol per atom)

### Mg6LaFe
Space group Amm2 (No. 38), 16 atoms in the conventional cell
Cell: a = 4.869 Å, b = 6.263 Å, c = 12.431 Å
La ×2 at 0.0000 0.5000 0.2028; neighbours 2 Fe at 3.16 Å, 14 Mg at 3.21–4.18 Å, 2 La at 4.87 Å
Mg ×4 at 0.5000 0.7490 0.0620; neighbours 1 Fe at 2.92 Å, 8 Mg at 2.95–3.52 Å, 2 La at 3.38 Å
Mg ×2 at 0.5000 0.0000 0.3080; neighbours 10 Mg at 3.17–3.52 Å, 2 Fe at 3.21 Å, 4 La at 4.18 Å
Mg ×4 at 0.0000 0.2504 0.4283; neighbours 7 Mg at 2.95–3.26 Å, 2 Fe at 3.00 Å, 2 La at 3.21–3.76 Å
Mg ×2 at 0.0000 0.0000 0.1441; neighbours 8 Mg at 3.07–3.17 Å, 2 La at 3.22 Å
Fe ×2 at 0.5000 0.5000 0.3644; neighbours 8 Mg at 2.92–3.21 Å, 2 La at 3.16 Å
Volume 189.5 Å³ per formula unit, formation energy 128 kJ/mol

* * *

# Relaxed crystal structure (±0.05 eV per atom)

### LiH2N
Space group P-1 (No. 2), 8 atoms in the conventional cell
Cell: a = 3.417 Å, b = 3.763 Å, c = 5.667 Å, α = 71.07 °, β = 87.70 °, γ = 82.29 °
Li ×2 at 0.2501 0.7661 0.4675; neighbours 4 N at 2.06–2.09 Å
H ×2 at 0.4512 0.2798 0.1864; neighbours 1 N at 1.02 Å
H ×2 at 0.9557 0.4726 0.8125; neighbours 1 N at 1.02 Å
N ×2 at 0.7511 0.6564 0.6908; neighbours 2 H at 1.02 Å, 4 Li at 2.06–2.09 Å
Volume 34.2 Å³ per formula unit, formation energy -2.07 eV per formula unit